Reactions of solids, 0 K (computed)

CuO + PdO = CuPdO2
Formation energies (eV): CuO -1.61; PdO -1.17; CuPdO2 -2.93.
ΔE = 1×(-2.93) − 1×(-1.61) − 1×(-1.17) = -0.15 ± 0.07 eV

CuO + Eu2O3 = CuEu2O4
Formation energies (eV): CuO -1.609; Eu2O3 -17.277; CuEu2O4 -18.874.
ΔE = 1×(-18.874) − 1×(-1.609) − 1×(-17.277) ≈ 0.01 ± 0.12 eV

2 TiO2 + 3 MgO = Mg3Ti2O7
Formation energies (eV): TiO2 -9.83; MgO -6.26; Mg3Ti2O7 -38.04.
ΔE = 1×(-38.04) − 2×(-9.83) − 3×(-6.26) = 0.40 ± 0.2 eV

Li2O + K2O = 2 KLiO
Formation energies (eV): Li2O -6.23; K2O -3.63; KLiO -4.90.
ΔE = 2×(-4.90) − 1×(-6.23) − 1×(-3.63) = 0.06 ± 0.1 eV

3 Cs2Te + 7 Tb2Te3 = 2 Cs3Tb7Te12
Formation energies (eV): Cs2Te -3.675; Tb2Te3 -8.157; Cs3Tb7Te12 -36.092.
ΔE = 2×(-36.092) − 3×(-3.675) − 7×(-8.157) ≈ -4.06 ± 1.2 eV

Au2O3 + 2 Nd2O3 = Nd4Au2O9
Formation energies (eV): Au2O3 -0.3190; Nd2O3 -18.7240; Nd4Au2O9 -39.7315.
ΔE = 1×(-39.7315) − 1×(-0.3190) − 2×(-18.7240) ≈ -1.96 ± 0.2 eV

SnS2 + 2 In2S3 = In4SnS8
Formation energies (eV): SnS2 -1.545; In2S3 -3.708; In4SnS8 -8.750.
ΔE = 1×(-8.750) − 1×(-1.545) − 2×(-3.708) ≈ 0.21 ± 0.3 eV

2 Sb2S3 + 3 EuS = Eu3Sb4S9
Formation energies (eV): Sb2S3 -1.527; EuS -4.955; Eu3Sb4S9 -18.490.
ΔE = 1×(-18.490) − 2×(-1.527) − 3×(-4.955) ≈ -0.57 ± 0.4 eV